Crystal structures (computed, from a machine-learned potential, ±0.05 eV/atom)

Sm2O3
Space group Pn-3m (No. 224), 10 atoms in the conventional cell, origin choice 2
Cell: a = 5.412 Å
Sm ×4 at 0.5000 0.5000 0.0000; neighbours 6 O at 2.34 Å
O ×6 at 0.2500 0.7500 0.7500; neighbours 4 Sm at 2.34 Å
Volume 79.3 Å³ per formula unit, formation energy −3.390 eV/atom

Mg3Si4
Space group Pm (No. 6), 14 atoms in the conventional cell
Cell: a = 8.158 Å, b = 3.746 Å, c = 8.864 Å, β = 93.69 °
Mg ×1 at 0.3381 0.0000 0.6860; neighbours 5 Si at 2.65–2.96 Å, 1 Mg at 3.07 Å
Mg ×1 at 0.0116 0.5000 0.0739; neighbours 5 Si at 2.65–2.74 Å, 3 Mg at 2.97–3.17 Å
Mg ×1 at 0.5961 0.5000 0.2070; neighbours 10 Si at 2.72–3.15 Å, 3 Mg at 3.26–3.51 Å
Mg ×1 at 0.3186 0.0000 0.0303; neighbours 5 Si at 2.85–2.94 Å, 5 Mg at 3.07–3.26 Å
Mg ×1 at 0.9814 0.5000 0.4065; neighbours 6 Si at 2.66–3.08 Å, 3 Mg at 2.97–3.51 Å
Mg ×1 at 0.7390 0.5000 0.6573; neighbours 4 Si at 2.69–2.75 Å, 1 Mg at 3.07 Å
Si ×1 at 0.6851 0.0000 0.4329; neighbours 2 Si at 2.37–2.39 Å, 6 Mg at 2.75–3.08 Å
Si ×1 at 0.3920 0.0000 0.3949; neighbours 3 Si at 2.37–2.39 Å, 3 Mg at 2.65–3.07 Å
Si ×1 at 0.5339 0.5000 0.8832; neighbours 2 Si at 2.45 Å, 6 Mg at 2.69–2.96 Å
Si ×1 at 0.7177 0.0000 0.9519; neighbours 4 Si at 2.45–2.57 Å, 2 Mg at 3.15 Å
Si ×1 at 0.8381 0.0000 0.2144; neighbours 2 Si at 2.37–2.47 Å, 6 Mg at 2.70–2.74 Å
Si ×1 at 0.0710 0.5000 0.7000; neighbours 2 Si at 2.37 Å, 4 Mg at 2.66–2.88 Å
Si ×1 at 0.2730 0.5000 0.2668; neighbours 2 Si at 2.37 Å, 5 Mg at 2.65–2.85 Å
Si ×1 at 0.0043 0.0000 0.8480; neighbours 3 Si at 2.37–2.57 Å, 3 Mg at 2.74–2.94 Å
Volume 135.2 Å³ per formula unit, formation energy 0.091 eV/atom

CsAgSb4S7
Space group C2/c (No. 15), 104 atoms in the conventional cell
Cell: a = 25.954 Å, b = 8.814 Å, c = 12.043 Å, β = 98.06 °
Cs ×4 at 0.2500 0.2500 0.0000; neighbours 12 S at 3.38–3.95 Å
Cs ×4 at 0.0000 0.3356 0.2500; neighbours 10 S at 3.64–4.17 Å
Ag ×8 at 0.2587 0.9008 0.1831; neighbours 4 S at 2.50–2.86 Å
Sb ×8 at 0.1473 0.1017 0.3215; neighbours 3 S at 2.41–2.52 Å
Sb ×8 at 0.3589 0.0801 0.4338; neighbours 3 S at 2.42–2.58 Å
Sb ×8 at 0.4261 0.5549 0.9213; neighbours 3 S at 2.47–2.54 Å
Sb ×8 at 0.4229 0.2076 0.1292; neighbours 4 S at 2.43–2.91 Å
S ×8 at 0.3495 0.3183 0.2065; neighbours 2 Sb at 2.44–2.52 Å, 1 Cs at 3.38 Å
S ×8 at 0.1647 0.0948 0.5281; neighbours 2 Sb at 2.47–2.54 Å, 1 Ag at 2.86 Å, 1 Cs at 3.80 Å
S ×8 at 0.0495 0.3241 0.5482; neighbours 2 Sb at 2.47–2.50 Å, 2 Cs at 3.64–4.17 Å
S ×8 at 0.2613 0.6147 0.1931; neighbours 1 Sb at 2.41 Å, 2 Ag at 2.50–2.52 Å, 2 Cs at 3.93–3.95 Å
S ×8 at 0.3915 0.8037 0.4294; neighbours 2 Sb at 2.43–2.58 Å, 2 Cs at 3.79–3.91 Å
S ×8 at 0.4619 0.4752 0.1137; neighbours 2 Sb at 2.47–2.58 Å, 1 Cs at 3.65 Å
S ×8 at 0.3529 0.9502 0.1315; neighbours 2 Sb at 2.42–2.91 Å, 1 Ag at 2.64 Å, 2 Cs at 3.93–4.01 Å
Volume 340.9 Å³ per formula unit, formation energy −0.479 eV/atom

CoV5O15
Space group C2 (No. 5), 84 atoms in the conventional cell
Cell: a = 16.887 Å, b = 8.942 Å, c = 9.029 Å, β = 120.59 °
V ×4 at 0.9903 0.9997 0.3144; neighbours 5 O at 1.58–2.00 Å
V ×4 at 0.7973 0.0192 0.3551; neighbours 4 O at 1.65–1.82 Å
V ×4 at 0.6989 0.9696 0.7531; neighbours 4 O at 1.64–1.80 Å
V ×4 at 0.5287 0.0107 0.3575; neighbours 5 O at 1.58–2.06 Å
V ×4 at 0.6573 0.1988 0.9509; neighbours 6 O at 1.68–2.12 Å
Co ×4 at 0.6661 0.2961 0.3556; neighbours 6 O at 1.70–1.89 Å
O ×4 at 0.7817 0.8428 0.4164; neighbours 1 V at 1.74 Å, 1 Co at 1.83 Å
O ×4 at 0.9205 0.0204 0.4381; neighbours 3 V at 1.82–2.00 Å
O ×4 at 0.9214 0.9482 0.7191; neighbours 1 V at 1.73 Å, 1 Co at 1.86 Å
O ×4 at 0.7374 0.0434 0.1448; neighbours 2 V at 1.65–2.10 Å
O ×4 at 0.5418 0.6525 0.7860; neighbours 1 V at 1.58 Å
O ×4 at 0.7622 0.1542 0.4380; neighbours 1 V at 1.68 Å, 1 Co at 1.89 Å
O ×4 at 0.6281 0.2448 0.1486; neighbours 1 Co at 1.70 Å, 1 V at 2.12 Å
O ×4 at 0.7299 0.8314 0.8902; neighbours 2 V at 1.64–2.08 Å
O ×4 at 0.5772 0.8912 0.3016; neighbours 1 V at 1.58 Å
O ×4 at 0.7563 0.9427 0.6509; neighbours 1 V at 1.66 Å, 1 Co at 1.88 Å
O ×4 at 0.5767 0.0643 0.8653; neighbours 2 V at 1.68–1.95 Å
O ×4 at 0.5777 0.9643 0.5997; neighbours 3 V at 1.80–2.06 Å
O ×4 at 0.7226 0.1488 0.8539; neighbours 2 V at 1.78 Å
O ×4 at 0.5832 0.1767 0.3851; neighbours 1 V at 1.70 Å, 1 Co at 1.88 Å
O ×4 at 0.5988 0.3502 0.8342; neighbours 2 V at 1.69–1.95 Å
Volume 293.4 Å³ per formula unit, formation energy −1.916 eV/atom